## Crystal structures of AgTmS2 (calculated, ±0.6 kcal/mol)

a) I4_1md, 84.3 Å³ per formula unit, relative energy 0.4 kcal/mol; a = 5.347 Å, c = 11.799 Å
   Tm (0.500, 0.500, 0.246): 6 S at 2.67–2.72 Å
   Ag (0.000, 0.000, 0.282): 5 S at 2.68–2.77 Å
   S (0.500, 0.500, 0.016): 3 Ag at 2.68–2.76 Å, 3 Tm at 2.68–2.72 Å
   S (0.500, 0.500, 0.472): 3 Tm at 2.67–2.69 Å, 2 Ag at 2.77 Å

b) P4_12_12, 86.6 Å³ per formula unit, relative energy 0.0 kcal/mol; a = 7.539 Å, c = 12.183 Å
   Tm (0.001, 0.250, 0.128): 6 S at 2.69–2.71 Å
   Ag (0.987, 0.738, 0.177): 5 S at 2.50–3.15 Å
   S (0.733, 0.483, 0.100): 2 Ag at 2.50–2.87 Å, 3 Tm at 2.69–2.71 Å
   S (0.017, 0.267, 0.906): 3 Ag at 2.51–3.15 Å, 3 Tm at 2.69 Å

c) R-3m, 82.6 Å³ per formula unit, relative energy 1.2 kcal/mol; a = 3.938 Å, c = 18.446 Å
   Tm (0.333, 0.667, 0.167): 6 S at 2.70 Å
   Ag (0.000, 0.000, 0.000): 6 S at 2.79 Å
   S (0.667, 0.333, 0.088): 3 Tm at 2.70 Å, 3 Ag at 2.79 Å

## Crystal structures of AgV6O15 (±3 kcal/mol)

1) Cm, 258.8 Å³ per formula unit, relative energy 1.3 kcal/mol; a = 15.280 Å, b = 3.608 Å, c = 9.992 Å, β = 110.0 °
   V: 6 O at 1.57–2.67 Å
   Ag: 7 O at 2.45–2.52 Å
   O: 1 to 4 V at 1.57–2.67 Å, 0 to 2 Ag at 2.45–2.52 Å
2) P1, 317.3 Å³ per formula unit, relative energy 63.9 kcal/mol; a = 6.492 Å, b = 9.179 Å, c = 11.018 Å, α = 85.5 °, β = 76.1 °, γ = 86.3 °
   V: 4 to 5 O at 1.57–2.36 Å, 0 to 2 V at 2.68–2.87 Å
   Ag: 5 to 6 O at 2.23–2.69 Å
   O: 1 to 3 V at 1.57–2.36 Å, 0 to 1 Ag at 2.23–2.69 Å
3) P1, 258.9 Å³ per formula unit, relative energy 0.0 kcal/mol; a = 7.209 Å, b = 7.836 Å, c = 10.003 Å, α = 109.1 °, β = 90.0 °, γ = 103.3 °
   V: 6 O at 1.59–2.69 Å
   Ag: 7 O at 2.46–2.54 Å
   O: 1 to 4 V at 1.59–2.69 Å, 0 to 2 Ag at 2.46–2.54 Å